Polymorphs of LiSn2S3O12 (computed, from a machine-learned potential, ±3 kcal/mol)

A) R32, 228.7 Å³ per formula unit, relative energy 0.0 kcal/mol; a = 9.114 Å, c = 19.075 Å
   Li: 6 O at 2.16–2.21 Å
   Sn: 6 O at 2.14–2.53 Å
   S: 4 O at 1.45–1.51 Å
   O: 1 S at 1.45–1.51 Å, 1 Sn at 2.14–2.53 Å, 0 to 1 Li at 2.16–2.21 Å

B) P2_1/c, 251.1 Å³ per formula unit, relative energy 13.1 kcal/mol; a = 8.517 Å, b = 9.251 Å, c = 14.642 Å, β = 119.5 °
   Li: 4 O at 1.86–1.99 Å
   Sn: 5 to 6 O at 2.11–2.93 Å
   S: 4 O at 1.45–1.51 Å
   O: 1 S at 1.45–1.51 Å, 0 to 1 Sn at 2.11–2.93 Å, 0 to 1 Li at 1.86–1.99 Å

Polymorphs of LiSn3NbP6O24 (±20 kJ/mol)

A) P1, 459.2 Å³ per formula unit, relative energy 0.0 kJ/mol
   Li: 5 O at 2.06–2.27 Å
   Nb: 6 O at 1.92–2.02 Å
   Sn: 6 O at 1.98–2.05 Å
   P: 4 O at 1.50–1.56 Å
   O: 1 P at 1.50–1.56 Å, 0 to 1 Sn at 1.98–2.05 Å, 0 to 1 Nb at 1.92–2.02 Å, 0 to 1 Li at 2.06–2.27 Å
B) R3, 459.4 Å³ per formula unit, relative energy 21.7 kJ/mol
   Li: 3 O at 2.14 Å
   Nb: 6 O at 1.95 Å
   Sn: 6 O at 1.97–2.04 Å
   P: 4 O at 1.51–1.55 Å
   O: 1 P at 1.51–1.55 Å, 0 to 1 Sn at 1.97–2.04 Å, 0 to 1 Li at 2.14 Å, 0 to 1 Nb at 1.95 Å

Polymorphs of LiSn4P3O12 (±13 kJ/mol)

A) P-1, 290.1 Å³ per formula unit, relative energy 122.1 kJ/mol; a = 7.624 Å, b = 8.329 Å, c = 9.744 Å, α = 96.7 °, β = 108.2 °, γ = 93.9 °
   Li: 4 O at 1.85–2.28 Å
   Sn: 4 to 6 O at 2.11–2.88 Å
   P: 4 O at 1.48–1.59 Å
   O: 1 P at 1.48–1.59 Å, 0 to 3 Sn at 2.11–2.88 Å, 0 to 1 Li at 1.85–2.28 Å
B) R3c, 314.5 Å³ per formula unit, relative energy 10.3 kJ/mol; a = 9.519 Å, c = 24.050 Å
   Li: 3 O at 2.10 Å
   Sn: 3 O at 2.08–2.14 Å
   P: 4 O at 1.53–1.55 Å
   O: 1 P at 1.53–1.55 Å, 1 Sn at 2.08–2.14 Å, 0 to 1 Li at 2.10 Å
C) P2_12_12_1, 297.4 Å³ per formula unit, relative energy 108.9 kJ/mol; a = 6.820 Å, b = 11.958 Å, c = 14.585 Å
   Li: 5 O at 1.93–2.25 Å
   Sn: 4 to 5 O at 2.07–2.86 Å
   P: 4 O at 1.51–1.59 Å
   O: 1 P at 1.51–1.59 Å, 0 to 2 Li at 1.93–2.25 Å, 1 to 2 Sn at 2.07–2.86 Å
D) P6_3, 287.1 Å³ per formula unit, relative energy 0.0 kJ/mol; a = 9.637 Å, c = 7.139 Å
   Li: 6 O at 2.24–2.44 Å
   Sn: 4 to 6 O at 2.12–2.91 Å
   P: 4 O at 1.53 Å
   O: 1 P at 1.53 Å, 1 to 2 Sn at 2.12–2.91 Å, 0 to 1 Li at 2.24–2.44 Å

Polymorphs of LiSnCPO7 (±7 meV/atom)

A) P2_1/m, 135.5 Å³ per formula unit, relative energy 0 meV/atom
   Li: 4 O at 1.92–2.10 Å
   Sn: 6 O at 1.98–2.11 Å
   P: 4 O at 1.51–1.54 Å
   C: 3 O at 1.22–1.34 Å
   O: 0 to 1 C at 1.22–1.34 Å, 0 to 1 Li at 1.92–2.10 Å, 0 to 1 Sn at 1.98–2.11 Å, 0 to 1 P at 1.51–1.54 Å

B) P1, 152.9 Å³ per formula unit, relative energy 9 meV/atom
   Li: 3 to 4 O at 1.85–2.29 Å
   Sn: 6 O at 1.99–2.12 Å
   P: 4 O at 1.52–1.54 Å
   C: 3 O at 1.22–1.34 Å
   O: 0 to 1 C at 1.22–1.34 Å, 0 to 2 Li at 1.85–2.29 Å, 0 to 1 Sn at 1.99–2.12 Å, 0 to 1 P at 1.52–1.54 Å